## Na3Li5Mn5O9 polymorphs (computed, ±7 meV/atom)

1) P1, 249.3 Å³ per formula unit, relative energy 30 meV/atom
   Na: 6 O at 2.36–2.67 Å
   Li: 3 to 4 O at 1.86–2.22 Å
   Mn: 4 O at 2.00–2.15 Å
   O: 1 to 3 Li at 1.86–2.22 Å, 1 to 4 Mn at 2.00–2.15 Å, 0 to 3 Na at 2.36–2.67 Å

2) P1, 250.9 Å³ per formula unit, relative energy 0 meV/atom
   Na: 6 O at 2.35–2.67 Å
   Li: 3 to 4 O at 1.84–2.37 Å
   Mn: 4 O at 2.00–2.13 Å
   O: 0 to 5 Li at 1.84–2.37 Å, 1 to 3 Mn at 2.00–2.13 Å, 0 to 3 Na at 2.35–2.67 Å